Relaxed crystal structures (computed, ±0.04 eV/atom)

Pr3RhBr3
Space group I4_132 (No. 214), 56 atoms in the conventional cell
Cell: a = 11.794 Å
Pr ×24; neighbours 4 Br at 3.09–3.11 Å
Rh ×8
Br ×24; neighbours 4 Pr at 3.09–3.11 Å
Volume 205.1 Å³ per formula unit, formation energy -1.513 eV/atom
Same arrangement of atoms: La3RuBr3, Ce3IrI3, Pr3PtBr3, CoPr3Br3

---

Pr3Si2S8Br
Space group C2/c (No. 15), 56 atoms in the conventional cell
Cell: a = 15.511 Å, b = 7.688 Å, c = 10.838 Å, β = 97.28 °
Pr ×8; neighbours 8 S at 2.90–3.06 Å, 1 Br at 3.31 Å
Pr ×4; neighbours 8 S at 2.86–3.28 Å, 1 Br at 3.06 Å
Si ×8; neighbours 4 S at 2.10–2.12 Å
S ×8; neighbours 1 Si at 2.11 Å, 3 Pr at 2.90–3.28 Å
S ×8; neighbours 1 Si at 2.12 Å, 3 Pr at 2.90–3.01 Å
S ×8; neighbours 1 Si at 2.10 Å, 3 Pr at 2.87–3.06 Å
S ×8; neighbours 1 Si at 2.10 Å, 3 Pr at 2.86–2.98 Å
Br ×4; neighbours 3 Pr at 3.06–3.31 Å
Volume 320.5 Å³ per formula unit, formation energy -1.762 eV/atom

---

PtBr3
Space group R-3 (No. 148), 144 atoms in the conventional cell
Cell: a = 22.182 Å, c = 8.991 Å
Pt ×18; neighbours 6 Br at 2.43–2.55 Å
Pt ×18; neighbours 5 Br at 2.43–2.91 Å
Br ×18; neighbours 1 Pt at 2.43 Å
Br ×18; neighbours 2 Pt at 2.45 Å
Br ×18; neighbours 2 Pt at 2.43 Å
Br ×18; neighbours 2 Pt at 2.43 Å
Br ×18; neighbours 2 Pt at 2.50–2.55 Å
Br ×18; neighbours 2 Pt at 2.47–2.91 Å
Volume 106.4 Å³ per formula unit, formation energy -0.260 eV/atom
Same arrangement of atoms: PtCl3

---

PuBr2
Space group P4_2/mnm (No. 136), 6 atoms in the conventional cell
Cell: a = 7.350 Å, c = 3.852 Å
Pu ×2; neighbours 6 Br at 2.94–2.96 Å
Br ×4; neighbours 3 Pu at 2.94–2.96 Å
Volume 104.0 Å³ per formula unit, formation energy -1.706 eV/atom
Same arrangement of atoms: CrBr2, PuCl2, PuI2

---

Pu3Br
Space group Pm-3m (No. 221), 4 atoms in the conventional cell
Cell: a = 4.714 Å
Pu ×3; neighbours 4 Br at 3.33 Å
Br ×1; neighbours 12 Pu at 3.33 Å
Volume 104.7 Å³ per formula unit, formation energy -0.130 eV/atom

---

Rb2SbBr6
Space group Fm-3m (No. 225), 36 atoms in the conventional cell
Cell: a = 10.527 Å
Rb ×8; neighbours 12 Br at 3.72 Å
Sb ×4; neighbours 6 Br at 2.66 Å
Br ×24; neighbours 1 Sb at 2.66 Å, 4 Rb at 3.72 Å
Volume 291.6 Å³ per formula unit, formation energy -1.223 eV/atom
Same arrangement of atoms: K2TeBr6, K2SnF6, Cs2HfBr6, Rb2MnCl6